Relaxed crystal structures (computed, from a machine-learned potential, ±0.03 eV/atom)

### Li5V3P8O29
Space group P1 (No. 1), 90 atoms in the conventional cell
Cell: a = 9.566 Å, b = 9.582 Å, c = 13.894 Å, α = 88.67 °, β = 89.88 °, γ = 60.21 °
Li: neighbours 4 O at 1.86–2.40 Å
V: neighbours 6 O at 1.73–2.05 Å
P: neighbours 4 O at 1.46–1.64 Å
O: neighbours 1 to 2 P at 1.46–1.64 Å, 0 to 2 Li at 1.86–2.40 Å, 0 to 1 V at 1.73–2.05 Å
Volume 552.5 Å³ per formula unit, formation energy -2.479 eV/atom

### Li5V3P8O29
Space group P1 (No. 1), 90 atoms in the conventional cell
Cell: a = 9.526 Å, b = 9.584 Å, c = 14.113 Å, α = 88.73 °, β = 88.85 °, γ = 60.65 °
Li: neighbours 3 to 5 O at 1.83–2.44 Å
V: neighbours 6 O at 1.74–2.02 Å
P: neighbours 4 O at 1.47–1.61 Å
O: neighbours 1 to 2 P at 1.47–1.61 Å, 0 to 3 Li at 1.83–2.44 Å, 0 to 1 V at 1.74–2.02 Å
Volume 561.4 Å³ per formula unit, formation energy -2.485 eV/atom

### Li4V3P8O29
Space group P1 (No. 1), 88 atoms in the conventional cell
Cell: a = 9.476 Å, b = 9.486 Å, c = 14.044 Å, α = 86.41 °, β = 86.04 °, γ = 60.55 °
Li: neighbours 4 O at 1.85–2.38 Å
V: neighbours 6 O at 1.78–2.04 Å
P: neighbours 4 O at 1.46–1.60 Å
O: neighbours 1 to 2 P at 1.46–1.60 Å, 0 to 2 Li at 1.85–2.38 Å, 0 to 1 V at 1.78–2.04 Å
Volume 548.0 Å³ per formula unit, formation energy -2.420 eV/atom

### Li5V3P8O29
Space group P1 (No. 1), 90 atoms in the conventional cell
Cell: a = 9.526 Å, b = 9.546 Å, c = 13.890 Å, α = 88.07 °, β = 88.92 °, γ = 60.50 °
Li: neighbours 4 to 5 O at 1.81–2.45 Å
V: neighbours 6 O at 1.77–2.00 Å
P: neighbours 4 O at 1.47–1.61 Å
O: neighbours 1 to 2 P at 1.47–1.61 Å, 0 to 2 Li at 1.81–2.45 Å, 0 to 1 V at 1.77–2.00 Å
Volume 549.4 Å³ per formula unit, formation energy -2.476 eV/atom

### LiVP2O7
Space group P-1 (No. 2), 22 atoms in the conventional cell
Cell: a = 6.271 Å, b = 6.357 Å, c = 6.682 Å, α = 84.69 °, β = 66.83 °, γ = 81.55 °
Li ×2 at 0.7065 0.0072 0.8270
V ×2 at 0.9081 0.3552 0.2154
P ×2 at 0.2160 0.1289 0.7657
P ×2 at 0.3480 0.3933 0.3503
O ×2 at 0.3862 0.0393 0.8637
O ×2 at 0.9342 0.0291 0.2537
O ×2 at 0.3632 0.2130 0.5281
O ×2 at 0.2198 0.3094 0.2305
O ×2 at 0.0539 0.3272 0.8852
O ×2 at 0.5984 0.4147 0.2063
O ×2 at 0.7800 0.4055 0.5290
Volume 121.0 Å³ per formula unit, formation energy -2.606 eV/atom

### LiVP4O12
Space group P2_1 (No. 4), 36 atoms in the conventional cell
Cell: a = 7.312 Å, b = 8.436 Å, c = 7.409 Å, β = 91.54 °
Li ×2 at 0.2132 0.7163 0.5149
V ×2 at 0.2398 0.4928 0.1482
P ×2 at 0.3984 0.3030 0.5039
P ×2 at 0.4320 0.8692 0.1362
P ×2 at 0.1390 0.0774 0.6647
P ×2 at 0.1386 0.1087 0.0543
O ×2 at 0.4456 0.3920 0.6889
O ×2 at 0.4540 0.4139 0.0177
O ×2 at 0.2016 0.9245 0.5967
O ×2 at 0.4625 0.6867 0.5406
O ×2 at 0.3436 0.7113 0.1318
O ×2 at 0.2073 0.2226 0.5507
O ×2 at 0.3488 0.4314 0.3748
O ×2 at 0.2779 0.9999 0.1647
O ×2 at 0.2276 0.1151 0.8609
O ×2 at 0.1381 0.2664 0.1410
O ×2 at 0.9363 0.1049 0.6763
O ×2 at 0.0437 0.5277 0.9596
Volume 228.4 Å³ per formula unit, formation energy -2.471 eV/atom

### Li2V2P3O12
Space group P-1 (No. 2), 38 atoms in the conventional cell
Cell: a = 8.454 Å, b = 8.482 Å, c = 8.490 Å, α = 90.91 °, β = 119.75 °, γ = 118.94 °
Li ×2 at 0.2311 0.6842 0.5601
Li ×2 at 0.1473 0.1667 0.9298
V ×2 at 0.2864 0.6333 0.9218
V ×2 at 0.7077 0.8612 0.5764
P ×2 at 0.2168 0.9683 0.7485
P ×2 at 0.5103 0.5421 0.7521
P ×2 at 0.7875 0.2525 0.7432
O ×2 at 0.0040 0.9201 0.7223
O ×2 at 0.2184 0.9996 0.5708
O ×2 at 0.2362 0.7993 0.7675
O ×2 at 0.6715 0.7366 0.7528
O ×2 at 0.6547 0.5435 0.9545
O ×2 at 0.3174 0.5434 0.7224
O ×2 at 0.7661 0.2925 0.9012
O ×2 at 0.9658 0.4227 0.7371
O ×2 at 0.4228 0.8171 0.4613
O ×2 at 0.1631 0.9029 0.2369
O ×2 at 0.3939 0.1525 0.9209
O ×2 at 0.5781 0.6244 0.4061
Volume 217.7 Å³ per formula unit, formation energy -2.576 eV/atom

### Li5V3P8O29
Space group P1 (No. 1), 90 atoms in the conventional cell
Cell: a = 9.496 Å, b = 9.545 Å, c = 14.010 Å, α = 88.97 °, β = 88.95 °, γ = 60.75 °
Li: neighbours 3 to 5 O at 1.80–2.41 Å
V: neighbours 6 O at 1.73–2.06 Å
P: neighbours 4 O at 1.46–1.63 Å
O: neighbours 1 to 2 P at 1.46–1.63 Å, 0 to 3 Li at 1.80–2.41 Å, 0 to 1 V at 1.73–2.06 Å
Volume 553.8 Å³ per formula unit, formation energy -2.477 eV/atom

* * *

Relaxed crystal structure

### LiVP4O12
Space group C2/c (No. 15), 72 atoms in the conventional cell
Cell: a = 11.579 Å, b = 8.252 Å, c = 9.812 Å, β = 118.25 °
Li ×4 at 0.5000 0.5351 0.7500
V ×4 at 0.2500 0.7500 0.5000
P ×8 at 0.1912 0.5058 0.2003
P ×8 at 0.4892 0.7643 0.0247
O ×8 at 0.7315 0.9291 0.8569
O ×8 at 0.5598 0.7527 0.9287
O ×8 at 0.5633 0.9019 0.1532
O ×8 at 0.4678 0.6200 0.0940
O ×8 at 0.7899 0.0920 0.6783
O ×8 at 0.3526 0.8514 0.9219
Volume 206.5 Å³ per formula unit, formation energy -2.517 eV/atom